Crystal structure (calculated, ±1.2 kcal/mol per atom)

Pb4VN4
Space group P-1 (No. 2), 18 atoms in the conventional cell
Cell: a = 6.197 Å, b = 6.930 Å, c = 8.699 Å, α = 72.98 °, β = 85.77 °, γ = 72.18 °
V ×2 at 0.7682 0.7720 0.7531; neighbours 4 N at 1.81–1.88 Å
Pb ×2 at 0.8188 0.5927 0.1539; neighbours 4 N at 2.35–3.13 Å
Pb ×2 at 0.7053 0.2283 0.9975; neighbours 3 N at 2.27–2.47 Å
Pb ×2 at 0.7385 0.4017 0.6058; neighbours 4 N at 2.43–2.81 Å
Pb ×2 at 0.2544 1.0000 0.5988; neighbours 3 N at 2.33–2.45 Å
N ×2 at 0.9270 0.6637 0.5985; neighbours 1 V at 1.81 Å, 4 Pb at 2.43–2.65 Å
N ×2 at 0.9894 0.7231 0.9087; neighbours 1 V at 1.88 Å, 3 Pb at 2.27–2.37 Å
N ×2 at 0.5892 0.6052 0.8417; neighbours 1 V at 1.82 Å, 4 Pb at 2.43–3.13 Å
N ×2 at 0.3999 0.9616 0.3485; neighbours 1 V at 1.81 Å, 3 Pb at 2.33–2.81 Å
Volume 170.0 Å³ per formula unit, formation energy 65 kcal/mol